Crystal structures (computed, from a machine-learned potential, ±5 kJ/mol per atom)

Bi24Ru3Br20
Space group Pna2_1 (No. 33), 188 atoms in the conventional cell
Cell: a = 32.143 Å, b = 13.717 Å, c = 13.699 Å
Bi ×4 at 0.2481 0.4232 0.1479; neighbours 1 Ru at 2.65 Å, 4 Br at 2.98–3.06 Å
Bi ×4 at 0.1394 0.2087 0.5952; neighbours 2 Br at 3.37 Å
Bi ×4 at 0.7504 0.6420 0.9133; neighbours 1 Ru at 2.65 Å, 4 Br at 2.99–3.06 Å
Bi ×4 at 0.7516 0.9069 0.8482; neighbours 1 Ru at 2.65 Å, 4 Br at 2.98–3.07 Å
Bi ×4 at 0.0546 0.3270 0.5992; neighbours 1 Br at 3.51 Å
Bi ×4 at 0.0413 0.8095 0.0875; neighbours 1 Ru at 2.75 Å, 2 Br at 2.91–3.08 Å
Bi ×4 at 0.3344 0.7570 0.7457; neighbours 1 Ru at 2.69 Å, 4 Br at 2.99–3.01 Å
Bi ×4 at 0.2864 0.2599 0.7478; neighbours 4 Br at 3.26–3.28 Å
Bi ×4 at 0.4987 0.2921 0.2116; neighbours 6 Br at 2.69–3.22 Å
Bi ×4 at 0.8579 0.0993 0.6822; neighbours 3 Br at 3.49–3.51 Å
Bi ×4 at 0.0596 0.1834 0.9015; neighbours 1 Br at 3.29 Å
Bi ×4 at 0.6426 0.3870 0.7992; neighbours 2 Br at 3.35–3.41 Å
Bi ×4 at 0.1401 0.3170 0.8948; neighbours 2 Br at 3.36–3.48 Å
Bi ×4 at 0.3629 0.9123 0.1911; neighbours 2 Br at 3.40–3.46 Å
Bi ×4 at 0.5440 0.9145 0.1968; neighbours 1 Ru at 2.76 Å, 2 Br at 2.93–2.97 Å
Bi ×4 at 0.1445 0.6149 0.3177; neighbours 3 Br at 3.44–3.54 Å
Bi ×4 at 0.0553 0.4057 0.8231; neighbours 1 Br at 3.50 Å
Bi ×4 at 0.3329 0.2598 0.2496; neighbours 1 Ru at 2.69 Å, 4 Br at 2.97–3.01 Å
Bi ×4 at 0.4566 0.1942 0.9198; neighbours 2 Br at 2.87–3.05 Å
Bi ×4 at 0.7489 0.8424 0.5829; neighbours 1 Ru at 2.64 Å, 4 Br at 2.98–3.07 Å
Bi ×4 at 0.6431 0.8096 0.1065; neighbours 4 Br at 3.45–3.58 Å
Bi ×4 at 0.4591 0.4167 0.8126; neighbours 1 Ru at 2.75 Å, 2 Br at 3.00–3.02 Å
Bi ×4 at 0.9411 0.8958 0.1795; neighbours 1 Br at 3.31 Å
Bi ×4 at 0.8565 0.1741 0.8929; neighbours 3 Br at 3.47–3.58 Å
Ru ×4 at 0.9158 0.2454 0.7524; neighbours 3 Bi at 2.75 Å, 1 Ru at 2.83 Å
Ru ×4 at 0.5037 0.2504 0.7547; neighbours 1 Ru at 2.83 Å
Ru ×4 at 0.7508 0.7422 0.7477; neighbours 6 Bi at 2.64–2.69 Å
Br ×4 at 0.7581 0.6649 0.4485; neighbours 4 Bi at 2.99–3.36 Å
Br ×4 at 0.4494 0.5295 0.6265; neighbours 4 Bi at 3.00–3.51 Å
Br ×4 at 0.4509 0.1235 0.4867; neighbours 3 Bi at 2.91–3.56 Å
Br ×4 at 0.9518 0.5128 0.8899; neighbours 2 Bi at 2.87–2.97 Å
Br ×4 at 0.1599 0.9400 0.6250; neighbours 4 Bi at 2.98–3.58 Å
Br ×4 at 0.2565 0.5575 0.3254; neighbours 4 Bi at 3.00–3.35 Å
Br ×4 at 0.8462 0.9231 0.8655; neighbours 4 Bi at 2.99–3.51 Å
Br ×4 at 0.4495 0.3867 0.0297; neighbours 3 Bi at 3.02–3.22 Å
Br ×4 at 0.8428 0.1239 0.4312; neighbours 4 Bi at 2.97–3.53 Å
Br ×4 at 0.7593 0.5419 0.1715; neighbours 4 Bi at 3.01–3.40 Å
Br ×4 at 0.1542 0.4413 0.1315; neighbours 4 Bi at 2.99–3.50 Å
Br ×4 at 0.1573 0.3819 0.4248; neighbours 4 Bi at 2.99–3.54 Å
Br ×4 at 0.4529 0.8308 0.5888; neighbours 2 Bi at 2.85–3.29 Å
Br ×4 at 0.3403 0.0793 0.3730; neighbours 4 Bi at 2.98–3.58 Å
Br ×4 at 0.2416 0.1812 0.5485; neighbours 4 Bi at 3.01–3.37 Å
Br ×4 at 0.3459 0.1428 0.0663; neighbours 4 Bi at 3.01–3.47 Å
Br ×4 at 0.4498 0.7235 0.8651; neighbours 2 Bi at 2.69–3.51 Å
Br ×4 at 0.8408 0.8664 0.5645; neighbours 3 Bi at 2.98–3.48 Å
Br ×4 at 0.9459 0.3594 0.2230; neighbours 2 Bi at 2.69–3.50 Å
Br ×4 at 0.0494 0.9184 0.8320; neighbours 2 Bi at 2.85–3.31 Å
Volume 1510.0 Å³ per formula unit, formation energy -1785 kJ/mol

Na12Ca4Nb2Si3P6O36
Space group P3c1 (No. 158), 126 atoms in the conventional cell
Cell: a = 9.154 Å, c = 22.000 Å
Na ×6 at 0.0226 0.6795 0.2312; neighbours 6 O at 2.25–3.01 Å
Na ×6 at 0.6358 0.0005 0.5845; neighbours 7 O at 2.27–2.75 Å
Na ×6 at 0.3005 0.3493 0.9057; neighbours 7 O at 2.35–3.03 Å
Na ×2 at 0.3333 0.6667 0.4877; neighbours 6 O at 2.40–2.50 Å
Na ×2 at 0.0000 0.0000 0.8278; neighbours 6 O at 2.61–2.74 Å
Na ×2 at 0.6667 0.3333 0.1734; neighbours 6 O at 2.50–2.62 Å
Ca ×2 at 0.3333 0.6667 0.3408; neighbours 6 O at 2.26–2.32 Å
Ca ×2 at 0.3333 0.6667 0.6413; neighbours 6 O at 2.37–2.39 Å
Ca ×2 at 0.0000 0.0000 0.6786; neighbours 6 O at 2.22–2.33 Å
Ca ×2 at 0.6667 0.3333 0.0268; neighbours 6 O at 2.18–2.42 Å
Nb ×2 at 0.0000 0.0000 0.9793; neighbours 6 O at 1.96–1.99 Å
Nb ×2 at 0.6667 0.3333 0.3308; neighbours 6 O at 1.89–2.09 Å
Si ×6 at 0.9616 0.3288 0.9264; neighbours 4 O at 1.56–1.70 Å
P ×6 at 0.6434 0.6499 0.2504; neighbours 4 O at 1.52–1.57 Å
P ×6 at 0.2900 0.9863 0.5825; neighbours 4 O at 1.52–1.59 Å
O ×6 at 0.5929 0.7292 0.3011; neighbours 1 P at 1.52 Å, 1 Ca at 2.32 Å, 2 Na at 2.41–2.56 Å
O ×6 at 0.0886 0.6162 0.6952; neighbours 1 P at 1.54 Å, 1 Ca at 2.37 Å, 3 Na at 2.39–3.01 Å
O ×6 at 0.1699 0.9210 0.6361; neighbours 1 P at 1.52 Å, 1 Ca at 2.22 Å, 2 Na at 2.42–2.55 Å
O ×6 at 0.8205 0.0048 0.0286; neighbours 1 P at 1.59 Å, 1 Nb at 1.99 Å, 1 Na at 3.03 Å
O ×6 at 0.8933 0.3443 0.9898; neighbours 1 Si at 1.56 Å, 1 Ca at 2.18 Å, 1 Na at 2.27 Å
O ×6 at 0.4660 0.2711 0.3742; neighbours 1 Si at 1.70 Å, 1 Nb at 1.89 Å, 1 Na at 2.63 Å
O ×6 at 0.3638 0.4930 0.4061; neighbours 1 Si at 1.58 Å, 1 Ca at 2.26 Å, 3 Na at 2.35–2.50 Å
O ×6 at 0.3339 0.8520 0.5647; neighbours 1 P at 1.52 Å, 1 Ca at 2.39 Å, 3 Na at 2.40–2.72 Å
O ×6 at 0.9330 0.7648 0.7388; neighbours 1 P at 1.53 Å, 2 Na at 2.25–2.74 Å, 1 Ca at 2.33 Å
O ×6 at 0.9931 0.1642 0.9237; neighbours 1 Si at 1.67 Å, 1 Nb at 1.96 Å, 3 Na at 2.49–2.77 Å
O ×6 at 0.7092 0.1552 0.0973; neighbours 1 P at 1.53 Å, 3 Na at 2.39–2.75 Å, 1 Ca at 2.42 Å
O ×6 at 0.6101 0.4697 0.2684; neighbours 1 P at 1.57 Å, 1 Nb at 2.09 Å, 2 Na at 2.44–2.62 Å
Volume 798.3 Å³ per formula unit, formation energy -16941 kJ/mol

Co3O2F4
Space group P1 (No. 1), 18 atoms in the conventional cell
Cell: a = 5.500 Å, b = 5.501 Å, c = 7.111 Å, α = 73.94 °, β = 73.77 °, γ = 73.50 °
Co ×1 at 0.6794 0.6941 0.8420; neighbours 2 O at 1.76–1.93 Å, 4 F at 2.03–2.06 Å
Co ×1 at 0.6414 0.6473 0.3180; neighbours 2 O at 1.77–1.92 Å, 4 F at 2.01–2.12 Å
Co ×1 at 0.3679 0.3049 0.6718; neighbours 3 O at 1.76–2.09 Å, 3 F at 2.00–2.10 Å
Co ×1 at 0.3253 0.3325 0.1544; neighbours 2 O at 1.77–1.99 Å, 4 F at 2.02–2.03 Å
Co ×1 at 0.9885 0.9973 0.5038; neighbours 5 F at 1.96–2.06 Å, 1 O at 1.96 Å
Co ×1 at 0.9975 0.0072 0.0042; neighbours 2 O at 1.99 Å, 4 F at 2.01–2.05 Å
O ×1 at 0.2335 0.2380 0.9707; neighbours 3 Co at 1.77–2.01 Å
O ×1 at 0.4325 0.4364 0.3610; neighbours 3 Co at 1.77–2.09 Å
O ×1 at 0.7674 0.7686 0.0356; neighbours 3 Co at 1.76–2.00 Å
O ×1 at 0.6340 0.0349 0.6693; neighbours 3 Co at 1.76–1.96 Å
F ×1 at 0.3589 0.9723 0.3348; neighbours 3 Co at 2.02–2.04 Å
F ×1 at 0.0459 0.6211 0.6700; neighbours 3 Co at 2.04–2.10 Å
F ×1 at 0.5741 0.5755 0.6347; neighbours 3 Co at 2.04–2.12 Å
F ×1 at 0.8831 0.8820 0.3075; neighbours 3 Co at 1.96–2.07 Å
F ×1 at 0.1034 0.1053 0.6996; neighbours 3 Co at 1.96–2.04 Å
F ×1 at 0.9665 0.3661 0.3330; neighbours 3 Co at 2.01–2.05 Å
F ×1 at 0.3060 0.7028 0.9957; neighbours 3 Co at 2.02–2.03 Å
F ×1 at 0.6945 0.3136 0.9939; neighbours 3 Co at 2.01–2.06 Å
Volume 96.7 Å³ per formula unit, formation energy -1546 kJ/mol

BaP4Te2
Space group Pnma (No. 62), 28 atoms in the conventional cell
Cell: a = 16.452 Å, b = 6.460 Å, c = 7.022 Å
Ba ×4 at 0.1629 0.7500 0.3987; neighbours 4 P at 3.23–3.54 Å, 7 Te at 3.56–3.80 Å
Te ×4 at 0.0619 0.2500 0.5589; neighbours 1 P at 2.46 Å, 3 Ba at 3.71–3.80 Å
Te ×4 at 0.2465 0.7500 0.9015; neighbours 1 P at 2.53 Å, 4 Ba at 3.56–3.79 Å
P ×4 at 0.0955 0.7500 0.8310; neighbours 2 P at 2.20 Å, 1 Te at 2.53 Å, 1 Ba at 3.23 Å
P ×8 at 0.9348 0.0072 0.9605; neighbours 3 P at 2.20 Å, 1 Ba at 3.38 Å
P ×4 at 0.8778 0.7500 0.1208; neighbours 2 P at 2.22 Å, 1 Te at 2.46 Å, 1 Ba at 3.54 Å
Volume 186.6 Å³ per formula unit, formation energy -424 kJ/mol

SrSmZrTiO6
Space group F-43m (No. 216), 40 atoms in the conventional cell
Cell: a = 8.006 Å
Sr ×4 at 0.7500 0.7500 0.7500; neighbours 12 O at 2.83 Å
Sm ×4 at 0.7500 0.7500 0.2500; neighbours 12 O at 2.83 Å
Zr ×4 at 0.5000 0.0000 0.0000; neighbours 6 O at 2.06 Å
Ti ×4 at 0.5000 0.5000 0.0000; neighbours 6 O at 1.94 Å
O ×24 at 0.7427 0.5000 0.0000; neighbours 1 Ti at 1.94 Å, 1 Zr at 2.06 Å, 2 Sm at 2.83 Å, 2 Sr at 2.83 Å
Volume 128.3 Å³ per formula unit, formation energy -3398 kJ/mol
Same arrangement of atoms: CaEuYSbO6, NaEuHfTiO6, BaNdDyFeO6, NaLaVWO6

LaFe4Al8
Space group I4/mmm (No. 139), 26 atoms in the conventional cell
Cell: a = 8.844 Å, c = 5.046 Å
La ×2 at 0.5000 0.5000 0.5000; neighbours 12 Al at 3.05–3.22 Å, 8 Fe at 3.37 Å, 2 La at 5.05 Å
Al ×8 at 0.2265 0.0000 0.5000; neighbours 4 Fe at 2.55 Å, 6 Al at 2.73–2.83 Å, 2 La at 3.22 Å
Al ×8 at 0.3447 0.0000 0.0000; neighbours 4 Fe at 2.68 Å, 5 Al at 2.73–2.78 Å, 1 La at 3.05 Å
Fe ×8 at 0.2500 0.2500 0.2500; neighbours 2 Fe at 2.52 Å, 8 Al at 2.55–2.68 Å, 2 La at 3.37 Å
Volume 197.3 Å³ per formula unit, formation energy -447 kJ/mol
Same arrangement of atoms: CeCr4Al8, PrFe4Al8, LaCr4Al8, ThFe4Al8

NaBaN
Space group Pnma (No. 62), 12 atoms in the conventional cell
Cell: a = 9.654 Å, b = 4.296 Å, c = 6.370 Å
Ba ×4 at 0.1497 0.7500 0.4814; neighbours 4 N at 2.75–2.91 Å
Na ×4 at 0.0736 0.7500 0.9572; neighbours 3 N at 2.54–2.57 Å
N ×4 at 0.3901 0.7500 0.2504; neighbours 3 Na at 2.54–2.57 Å, 4 Ba at 2.75–2.91 Å
Volume 66.1 Å³ per formula unit, formation energy -49 kJ/mol

Ag4Cu3AlO12
Space group P1 (No. 1), 20 atoms in the conventional cell
Cell: a = 6.282 Å, b = 6.396 Å, c = 6.402 Å, α = 107.31 °, β = 105.53 °, γ = 105.39 °
Al ×1 at 0.7581 0.7586 0.7588; neighbours 6 O at 1.91–2.01 Å
Cu ×1 at 0.5178 0.9997 0.5300; neighbours 5 O at 1.82–2.33 Å
Cu ×1 at 0.5344 0.5401 0.0131; neighbours 4 O at 1.79–1.88 Å
Cu ×1 at 0.0185 0.5291 0.5252; neighbours 4 O at 1.82–1.89 Å
Ag ×1 at 0.0191 0.0128 0.5385; neighbours 5 O at 1.92–2.75 Å
Ag ×1 at 0.5304 0.0243 0.0260; neighbours 5 O at 1.97–2.72 Å
Ag ×1 at 0.2940 0.2942 0.2989; neighbours 6 O at 2.03–2.60 Å
Ag ×1 at 0.0317 0.5411 0.0151; neighbours 5 O at 1.95–2.47 Å
O ×1 at 0.8095 0.6726 0.4568; neighbours 1 Cu at 1.82 Å, 1 Al at 1.99 Å, 1 Ag at 2.04 Å
O ×1 at 0.2048 0.3532 0.5962; neighbours 1 Cu at 1.89 Å, 2 Ag at 2.04–2.08 Å
O ×1 at 0.9896 0.3597 0.2178; neighbours 1 Cu at 1.87 Å, 2 Ag at 2.00–2.03 Å
O ×1 at 0.6844 0.4577 0.8117; neighbours 1 Cu at 1.83 Å, 1 Al at 2.01 Å, 1 Ag at 2.05 Å
O ×1 at 0.2046 0.9222 0.3589; neighbours 1 Cu at 1.82 Å, 3 Ag at 1.92–2.47 Å
O ×1 at 0.5901 0.2000 0.3742; neighbours 1 Cu at 1.88 Å, 2 Ag at 2.05–2.08 Å
O ×1 at 0.3541 0.2420 0.9909; neighbours 1 Cu at 1.88 Å, 3 Ag at 2.02–2.75 Å
O ×1 at 0.8256 0.0608 0.7298; neighbours 1 Cu at 1.87 Å, 1 Al at 1.94 Å, 1 Ag at 1.96 Å
O ×1 at 0.0638 0.7286 0.8259; neighbours 1 Cu at 1.86 Å, 1 Al at 1.93 Å, 2 Ag at 1.95–2.72 Å
O ×1 at 0.3828 0.6589 0.1882; neighbours 2 Cu at 1.79–2.33 Å, 2 Ag at 1.99–2.60 Å
O ×1 at 0.4542 0.8054 0.6826; neighbours 1 Cu at 1.82 Å, 1 Al at 1.97 Å, 1 Ag at 2.07 Å
O ×1 at 0.7322 0.8392 0.0615; neighbours 1 Cu at 1.87 Å, 1 Al at 1.91 Å, 1 Ag at 1.97 Å
Volume 219.3 Å³ per formula unit, formation energy -946 kJ/mol